# Crystal structures (calculated, from a machine-learned potential, ±0.05 eV per atom)

### TiSn2NbO6
Space group Fm-3m (No. 225), 40 atoms in the conventional cell
Cell: a = 7.923 Å
Ti ×4 at 0.5000 0.0000 0.5000
Nb ×4 at 0.0000 0.0000 0.5000
Sn ×8 at 0.2500 0.7500 0.2500
O ×24 at 0.2513 0.0000 0.5000
Volume 124.3 Å³ per formula unit, formation energy -22.20 eV per formula unit

### SrCaEuSbO6
Space group F-43m (No. 216), 40 atoms in the conventional cell
Cell: a = 8.320 Å
Sr ×4 at 0.0000 0.5000 0.5000
Ca ×4 at 0.0000 0.0000 0.5000
Eu ×4 at 0.7500 0.7500 0.7500
Sb ×4 at 0.7500 0.2500 0.7500
O ×24 at 0.0154 0.2500 0.2500
Volume 144.0 Å³ per formula unit, formation energy -27.47 eV per formula unit

### Li2NiP5O15
Space group P1 (No. 1), 46 atoms in the conventional cell
Cell: a = 4.958 Å, b = 8.810 Å, c = 12.183 Å, α = 91.18 °, β = 94.51 °, γ = 91.08 °
Li ×1 at 0.1170 0.6299 0.0661
Li ×1 at 0.4200 0.6451 0.4604
Li ×1 at 0.5847 0.3561 0.5365
Li ×1 at 0.8884 0.3670 0.9298
Ni ×1 at 0.5024 0.0006 0.4993
Ni ×1 at 0.0027 0.9995 0.9994
P ×1 at 0.5276 0.1680 0.0957
P ×1 at 0.6250 0.4981 0.1388
P ×1 at 0.2606 0.9821 0.2517
P ×1 at 0.9005 0.5035 0.3596
P ×1 at 0.0151 0.1854 0.4078
P ×1 at 0.9896 0.8156 0.5905
P ×1 at 0.1043 0.4975 0.6375
P ×1 at 0.7439 0.0180 0.7469
P ×1 at 0.3812 0.5011 0.8580
P ×1 at 0.4778 0.8312 0.9028
O ×1 at 0.3110 0.1222 0.0069
O ×1 at 0.8121 0.1625 0.0588
O ×1 at 0.7722 0.5145 0.0384
O ×1 at 0.4789 0.3308 0.1386
O ×1 at 0.1076 0.9006 0.1579
O ×1 at 0.4247 0.6084 0.1693
O ×1 at 0.5069 0.0722 0.2019
O ×1 at 0.8654 0.4772 0.2305
O ×1 at 0.0704 0.1131 0.2915
O ×1 at 0.0758 0.6365 0.3874
O ×1 at 0.3818 0.9073 0.3522
O ×1 at 0.0797 0.3551 0.3889
O ×1 at 0.6364 0.4861 0.4070
O ×1 at 0.7266 0.1605 0.4300
O ×1 at 0.2242 0.1336 0.4958
O ×1 at 0.7809 0.8680 0.5026
O ×1 at 0.2781 0.8407 0.5685
O ×1 at 0.3679 0.5149 0.5897
O ×1 at 0.9247 0.6457 0.6086
O ×1 at 0.6227 0.0931 0.6466
O ×1 at 0.9288 0.3645 0.6099
O ×1 at 0.9340 0.8871 0.7070
O ×1 at 0.1409 0.5238 0.7665
O ×1 at 0.4980 0.9276 0.7969
O ×1 at 0.5816 0.3915 0.8264
O ×1 at 0.8971 0.0994 0.8408
O ×1 at 0.5271 0.6686 0.8598
O ×1 at 0.2339 0.4825 0.9582
O ×1 at 0.1933 0.8364 0.9398
O ×1 at 0.6944 0.8768 0.9917
Volume 265.1 Å³ per formula unit, formation energy -52.35 eV per formula unit

### Na2MgScF7
Space group Imma (No. 74), 44 atoms in the conventional cell
Cell: a = 7.267 Å, b = 10.377 Å, c = 7.493 Å
Na ×4 at 0.5000 0.5000 0.0000
Na ×4 at 0.7500 0.7500 0.7500
Mg ×4 at 0.2500 0.2500 0.7500
Sc ×4 at 0.0000 0.0000 0.0000
F ×8 at 0.5000 0.4039 0.2640
F ×16 at 0.2075 0.8818 0.0652
F ×4 at 0.5000 0.7500 0.1767
Volume 141.3 Å³ per formula unit, formation energy -41.05 eV per formula unit

### Na2MnBAsO7
Space group P2_1/m (No. 11), 24 atoms in the conventional cell
Cell: a = 5.339 Å, b = 6.443 Å, c = 9.074 Å, β = 93.42 °
Na ×4 at 0.7370 0.5013 0.7883
Mn ×2 at 0.2878 0.2500 0.6625
B ×2 at 0.2199 0.2500 0.9169
As ×2 at 0.2214 0.7500 0.5663
O ×2 at 0.8227 0.7500 0.9444
O ×2 at 0.4514 0.2500 0.8493
O ×2 at 0.0396 0.2500 0.7946
O ×4 at 0.3083 0.9532 0.6735
O ×2 at 0.6290 0.2500 0.5900
O ×2 at 0.9067 0.7500 0.5290
Volume 155.8 Å³ per formula unit, formation energy -23.80 eV per formula unit

### CsMoN2
Space group Pbcm (No. 57), 32 atoms in the conventional cell
Cell: a = 8.580 Å, b = 6.130 Å, c = 12.288 Å
Cs ×4 at 0.6282 0.2500 0.5000
Cs ×4 at 0.8783 0.3004 0.7500
Mo ×4 at 0.8729 0.7500 0.5000
Mo ×4 at 0.6215 0.7868 0.7500
N ×4 at 0.5334 0.0699 0.7500
N ×8 at 0.7462 0.7529 0.8748
N ×4 at 0.0000 0.5000 0.0000
Volume 80.8 Å³ per formula unit, formation energy -1.42 eV per formula unit

### NbH4Se2
Space group P1 (No. 1), 14 atoms in the conventional cell
Cell: a = 5.735 Å, b = 6.499 Å, c = 6.860 Å, α = 100.82 °, β = 111.28 °, γ = 97.34 °
Nb ×1 at 0.3406 0.5571 0.5351
Nb ×1 at 0.8202 0.5458 0.5761
H ×1 at 0.2475 0.9702 0.8564
H ×1 at 0.6290 0.5374 0.7626
H ×1 at 0.7907 0.0744 0.9940
H ×1 at 0.4699 0.6559 0.3379
H ×1 at 0.9920 0.0837 0.5043
H ×1 at 0.6449 0.7747 0.6463
H ×1 at 0.7834 0.1876 0.0334
H ×1 at 0.3227 0.6795 0.2944
Se ×1 at 0.9160 0.6757 0.2986
Se ×1 at 0.2691 0.7560 0.8931
Se ×1 at 0.1116 0.2747 0.6887
Se ×1 at 0.4587 0.2274 0.3754
Volume 114.3 Å³ per formula unit, formation energy -1.13 eV per formula unit

### Na5Ni2C2P2O14
Space group P-1 (No. 2), 50 atoms in the conventional cell
Cell: a = 5.027 Å, b = 8.722 Å, c = 13.175 Å, α = 89.72 °, β = 89.98 °, γ = 88.92 °
Na ×2 at 0.7673 0.0800 0.1212
Na ×2 at 0.2468 0.2562 0.7457
Na ×2 at 0.2407 0.2550 0.5111
Na ×2 at 0.2458 0.2651 0.2440
Na ×2 at 0.2510 0.2675 0.0017
Ni ×2 at 0.7821 0.3479 0.3767
Ni ×2 at 0.7822 0.3508 0.8748
P ×2 at 0.7157 0.4209 0.6258
P ×2 at 0.7078 0.4148 0.1250
C ×2 at 0.7142 0.0815 0.3768
C ×2 at 0.7262 0.0657 0.8749
O ×2 at 0.3118 0.0577 0.6268
O ×2 at 0.2925 0.0800 0.1235
O ×2 at 0.9433 0.1505 0.3776
O ×2 at 0.9548 0.1295 0.8755
O ×2 at 0.5225 0.1842 0.3777
O ×2 at 0.5183 0.1538 0.8751
O ×2 at 0.7823 0.3144 0.2181
O ×2 at 0.7844 0.3283 0.7204
O ×2 at 0.7846 0.3265 0.5320
O ×2 at 0.7858 0.3181 0.0317
O ×2 at 0.1405 0.4243 0.3761
O ×2 at 0.1545 0.4314 0.8731
O ×2 at 0.4091 0.4589 0.6259
O ×2 at 0.4040 0.4434 0.1240
Volume 288.8 Å³ per formula unit, formation energy -51.26 eV per formula unit

---

# Crystal structures (±0.07 eV/atom)

Na9Zn4Nb8Si3P15O72
Space group P1 (No. 1), 111 atoms in the conventional cell
Cell: a = 8.699 Å, b = 8.701 Å, c = 22.052 Å, α = 89.85 °, β = 89.96 °, γ = 60.04 °
Na: neighbours 5 to 8 O at 2.24–2.93 Å
Nb: neighbours 6 O at 1.84–2.09 Å
Zn: neighbours 6 O at 1.96–2.32 Å
Si: neighbours 4 O at 1.55–1.68 Å
P: neighbours 4 O at 1.47–1.60 Å
O: neighbours 0 to 1 P at 1.47–1.60 Å, 0 to 1 Zn at 1.96–2.32 Å, 0 to 2 Na at 2.24–2.93 Å, 0 to 1 Nb at 1.84–2.09 Å, 0 to 1 Si at 1.55–1.68 Å
Volume 1446.1 Å³ per formula unit, formation energy -2.608 eV/atom

Cu3SbS4
Space group Pmn2_1 (No. 31), 16 atoms in the conventional cell
Cell: a = 7.537 Å, b = 6.540 Å, c = 6.256 Å
Cu ×4 at 0.7497 0.3303 0.5088; neighbours 4 S at 2.29–2.31 Å
Cu ×2 at 0.0000 0.8403 0.5044; neighbours 4 S at 2.30–2.33 Å
Sb ×2 at 0.0000 0.1681 0.0027; neighbours 4 S at 2.37 Å
S ×4 at 0.2434 0.6599 0.3751; neighbours 3 Cu at 2.29–2.33 Å, 1 Sb at 2.38 Å
S ×2 at 0.5000 0.8273 0.8820; neighbours 3 Cu at 2.29 Å, 1 Sb at 2.37 Å
S ×2 at 0.0000 0.8286 0.8720; neighbours 3 Cu at 2.30 Å, 1 Sb at 2.37 Å
Volume 154.2 Å³ per formula unit, formation energy -0.337 eV/atom

UCu6Al6
Space group Fmmm (No. 69), 52 atoms in the conventional cell
Cell: a = 5.016 Å, b = 12.309 Å, c = 12.453 Å
U ×4 at 0.5000 0.0000 0.0000; neighbours 8 Cu at 3.07–3.32 Å, 12 Al at 3.24–3.36 Å
Al ×8 at 0.2500 0.5000 0.7500; neighbours 6 Al at 2.51–2.62 Å, 4 Cu at 2.64 Å, 2 U at 3.36 Å
Al ×16 at 0.5000 0.8764 0.6113; neighbours 6 Cu at 2.43–2.71 Å, 3 Al at 2.62–2.77 Å, 2 U at 3.24 Å
Cu ×16 at 0.0000 0.6734 0.8230; neighbours 7 Cu at 2.62–3.14 Å, 6 Al at 2.63–2.71 Å, 1 U at 3.07 Å
Cu ×8 at 0.2500 0.7500 0.0000; neighbours 4 Al at 2.43 Å, 6 Cu at 2.51–2.71 Å, 2 U at 3.32 Å
Volume 192.2 Å³ per formula unit, formation energy -0.155 eV/atom

MgMo2W2Te4Se2S2
Space group Cm (No. 8), 26 atoms in the conventional cell
Cell: a = 5.853 Å, b = 3.379 Å, c = 38.564 Å, β = 90.09 °
Mg ×2 at 0.6681 0.0000 0.6369; neighbours 1 Se at 2.80 Å, 3 S at 2.83–2.86 Å
Te ×2 at 0.8313 0.5000 0.2987; neighbours 3 W at 2.69 Å
Te ×2 at 0.6668 0.0000 0.9471; neighbours 3 W at 2.69 Å
Te ×2 at 0.6658 0.0000 0.8507; neighbours 3 W at 2.70 Å
Te ×2 at 0.8324 0.5000 0.3951; neighbours 3 W at 2.70 Å
Mo ×2 at 0.8338 0.5000 0.5217; neighbours 6 Se at 2.54 Å
Mo ×2 at 0.6644 0.0000 0.7301; neighbours 6 S at 2.45–2.48 Å
W ×2 at 0.8330 0.5000 0.8989; neighbours 6 Te at 2.69 Å, 6 W at 3.38 Å
W ×2 at 0.6651 0.0000 0.3468; neighbours 6 Te at 2.69 Å, 6 W at 3.38 Å
Se ×2 at 0.6675 0.0000 0.5642; neighbours 3 Mo at 2.55 Å, 1 Mg at 2.80 Å
Se ×2 at 0.6666 0.0000 0.4794; neighbours 3 Mo at 2.54 Å
S ×2 at 0.8309 0.5000 0.6904; neighbours 3 Mo at 2.48 Å, 3 Mg at 2.83–2.86 Å
S ×2 at 0.8315 0.5000 0.7684; neighbours 3 Mo at 2.45 Å
Volume 381.3 Å³ per formula unit, formation energy -0.369 eV/atom

MgBi2
Space group P-1 (No. 2), 6 atoms in the conventional cell
Cell: a = 3.356 Å, b = 5.617 Å, c = 9.143 Å, α = 90.12 °, β = 93.50 °, γ = 90.04 °
Mg ×2 at 0.0055 0.7497 0.1297; neighbours 8 Bi at 3.07–3.32 Å, 2 Mg at 3.36 Å
Bi ×2 at 0.4712 0.7507 0.8421; neighbours 6 Mg at 3.09–3.32 Å, 4 Bi at 3.36–3.68 Å
Bi ×2 at 0.5248 0.7493 0.4175; neighbours 2 Mg at 3.07–3.17 Å, 6 Bi at 3.19–3.68 Å
Volume 86.0 Å³ per formula unit, formation energy -0.079 eV/atom

NaCaNb3P6O24
Space group P3 (No. 143), 105 atoms in the conventional cell
Cell: a = 8.686 Å, c = 22.622 Å
Na ×1 at 0.3333 0.6667 0.9940; neighbours 6 O at 2.25–2.97 Å
Na ×1 at 0.0000 0.0000 0.8375; neighbours 6 O at 2.33–2.98 Å
Na ×1 at 0.0000 0.0000 0.3349; neighbours 6 O at 2.30–2.52 Å
Ca ×1 at 0.3333 0.6667 0.8573; neighbours 6 O at 2.29 Å
Ca ×1 at 0.0000 0.0000 0.9737; neighbours 6 O at 2.27 Å
Ca ×1 at 0.0000 0.0000 0.4747; neighbours 6 O at 2.25–2.32 Å
Nb ×1 at 0.3333 0.6667 0.3651; neighbours 6 O at 1.89–2.05 Å
Nb ×1 at 0.3333 0.6667 0.6539; neighbours 6 O at 1.95 Å
Nb ×1 at 0.3333 0.6667 0.1502; neighbours 6 O at 1.90–1.98 Å
Nb ×1 at 0.0000 0.0000 0.6764; neighbours 6 O at 1.92–1.98 Å
Nb ×1 at 0.0000 0.0000 0.1868; neighbours 6 O at 1.90–2.05 Å
Nb ×1 at 0.6667 0.3333 0.0207; neighbours 6 O at 1.87–2.07 Å
Nb ×1 at 0.6667 0.3333 0.5220; neighbours 6 O at 1.90–2.02 Å
Nb ×1 at 0.6667 0.3333 0.3058; neighbours 6 O at 1.92–1.97 Å
Nb ×1 at 0.6667 0.3333 0.8131; neighbours 6 O at 1.92–2.00 Å
P ×3 at 0.6253 0.6788 0.2554; neighbours 4 O at 1.52–1.54 Å
P ×3 at 0.6353 0.9586 0.7523; neighbours 4 O at 1.48–1.56 Å
P ×3 at 0.2874 0.9856 0.5770; neighbours 4 O at 1.48–1.57 Å
P ×3 at 0.2911 0.2907 0.0857; neighbours 4 O at 1.47–1.60 Å
P ×3 at 0.9514 0.3322 0.9167; neighbours 4 O at 1.48–1.60 Å
P ×3 at 0.9460 0.6141 0.4112; neighbours 4 O at 1.48–1.57 Å
O ×3 at 0.5339 0.6943 0.3107; neighbours 1 P at 1.52 Å, 1 Nb at 2.05 Å
O ×3 at 0.5888 0.8502 0.8066; neighbours 1 P at 1.48 Å, 1 Ca at 2.29 Å
O ×3 at 0.1308 0.6247 0.7029; neighbours 1 P at 1.55 Å, 1 Nb at 1.95 Å
O ×3 at 0.1405 0.4922 0.2020; neighbours 1 P at 1.52 Å, 1 Nb at 1.98 Å
O ×3 at 0.2022 0.0441 0.6251; neighbours 1 P at 1.54 Å, 1 Nb at 1.98 Å
O ×3 at 0.1976 0.1690 0.1421; neighbours 1 P at 1.60 Å, 1 Nb at 1.90 Å
O ×3 at 0.7691 0.9392 0.0349; neighbours 1 P at 1.47 Å, 1 Ca at 2.27 Å
O ×3 at 0.7443 0.8146 0.5213; neighbours 1 P at 1.48 Å, 1 Ca at 2.25 Å
O ×3 at 0.8396 0.3232 0.9741; neighbours 1 P at 1.60 Å, 1 Nb at 1.87 Å
O ×3 at 0.8543 0.5105 0.4667; neighbours 1 P at 1.52 Å, 1 Nb at 2.02 Å
O ×3 at 0.5019 0.3569 0.3562; neighbours 1 P at 1.55 Å, 1 Nb at 1.92 Å
O ×3 at 0.5103 0.1395 0.8635; neighbours 1 P at 1.57 Å, 1 Nb at 1.92 Å
O ×3 at 0.3648 0.5008 0.4100; neighbours 1 P at 1.57 Å, 1 Nb at 1.89 Å
O ×3 at 0.3548 0.8684 0.9270; neighbours 1 P at 1.48 Å, 1 Na at 2.25 Å, 1 Ca at 2.29 Å
O ×3 at 0.3156 0.8396 0.6039; neighbours 1 P at 1.53 Å, 1 Nb at 1.95 Å
O ×3 at 0.3247 0.4787 0.1047; neighbours 1 P at 1.57 Å, 1 Nb at 1.90 Å, 1 Na at 2.97 Å
O ×3 at 0.0226 0.8320 0.7255; neighbours 1 P at 1.56 Å, 1 Nb at 1.92 Å, 1 Na at 2.98 Å
O ×3 at 0.0440 0.1953 0.2468; neighbours 1 P at 1.53 Å, 1 Nb at 2.05 Å, 1 Na at 2.52 Å
O ×3 at 0.9316 0.1537 0.9074; neighbours 1 P at 1.49 Å, 1 Ca at 2.28 Å, 1 Na at 2.33 Å
O ×3 at 0.9553 0.7877 0.4044; neighbours 1 P at 1.48 Å, 1 Na at 2.30 Å, 1 Ca at 2.32 Å
O ×3 at 0.6940 0.1651 0.0790; neighbours 1 P at 1.51 Å, 1 Nb at 2.07 Å
O ×3 at 0.6729 0.5223 0.5667; neighbours 1 P at 1.57 Å, 1 Nb at 1.90 Å
O ×3 at 0.6615 0.5230 0.2593; neighbours 1 P at 1.54 Å, 1 Nb at 1.97 Å
O ×3 at 0.6708 0.1490 0.7611; neighbours 1 P at 1.54 Å, 1 Nb at 2.00 Å
Volume 492.7 Å³ per formula unit, formation energy -2.703 eV/atom